TmGa3 polymorphs (computed, from a machine-learned potential, ±3 kJ/mol)

1) P6_3/mmc, 73.1 Å³ per formula unit, energy above the lowest 6.2 kJ/mol; a = 6.107 Å, c = 4.528 Å
   Tm (0.667, 0.333, 0.250): 12 Ga at 2.97–3.06 Å, 8 Tm at 4.19–4.53 Å
   Ga (0.302, 0.151, 0.750): 6 Ga at 2.77 Å, 4 Tm at 2.97–3.06 Å
2) Pm-3m, 72.8 Å³ per formula unit, energy above the lowest 0.0 kJ/mol; a = 4.176 Å
   Tm (0.000, 0.000, 0.000): 12 Ga at 2.95 Å, 6 Tm at 4.18 Å
   Ga (0.000, 0.500, 0.500): 8 Ga at 2.95 Å, 4 Tm at 2.95 Å


Relaxed crystal structures (±0.05 eV per atom)

TmNiGa
Space group Pnma (No. 62), 12 atoms in the conventional cell
Cell: a = 6.700 Å, b = 4.218 Å, c = 7.283 Å
Tm ×4; neighbours 6 Ni at 2.80–3.34 Å, 6 Ga at 2.96–3.08 Å, 6 Tm at 3.45–4.22 Å
Ga ×4; neighbours 4 Ni at 2.48–2.60 Å, 6 Tm at 2.96–3.08 Å
Ni ×4; neighbours 4 Ga at 2.48–2.60 Å, 6 Tm at 2.80–3.34 Å
Volume 51.5 Å³ per formula unit, formation energy −2.13 eV per formula unit

---

VMn2Sn
Space group Fm-3m (No. 225), 16 atoms in the conventional cell
Cell: a = 6.296 Å
Mn ×8; neighbours 4 Sn at 2.73 Å, 4 V at 2.73 Å, 6 Mn at 3.15 Å
V ×4; neighbours 8 Mn at 2.73 Å, 6 Sn at 3.15 Å
Sn ×4; neighbours 8 Mn at 2.73 Å, 6 V at 3.15 Å
Volume 62.4 Å³ per formula unit, formation energy −0.28 eV per formula unit

---

Li5Mn7O12
Space group P1 (No. 1), 24 atoms in the conventional cell
Cell: a = 5.068 Å, b = 5.081 Å, c = 9.964 Å, α = 87.00 °, β = 78.00 °, γ = 62.76 °
Li ×1; neighbours 5 O at 1.99–2.24 Å
Li ×1; neighbours 5 O at 2.01–2.25 Å
Li ×1; neighbours 6 O at 2.00–2.27 Å
Li ×1; neighbours 6 O at 2.07–2.22 Å
Li ×1; neighbours 6 O at 2.03–2.29 Å
Mn ×1; neighbours 6 O at 1.93–2.24 Å
Mn ×1; neighbours 6 O at 2.09–2.23 Å
Mn ×1; neighbours 6 O at 1.89–1.97 Å
Mn ×1; neighbours 6 O at 2.13–2.22 Å
Mn ×1; neighbours 6 O at 2.07–2.25 Å
Mn ×1; neighbours 6 O at 1.94–2.25 Å
Mn ×1; neighbours 6 O at 1.93–2.24 Å
O ×1; neighbours 3 Mn at 1.95–2.19 Å, 3 Li at 2.06–2.23 Å
O ×1; neighbours 3 Mn at 1.95–2.13 Å, 2 Li at 2.03–2.10 Å
O ×1; neighbours 4 Mn at 1.93–2.22 Å, 2 Li at 2.07–2.09 Å
O ×1; neighbours 4 Mn at 1.95–2.25 Å, 2 Li at 2.09–2.27 Å
O ×1; neighbours 3 Mn at 1.95–2.12 Å, 2 Li at 2.04–2.10 Å
O ×1; neighbours 3 Mn at 1.90–2.19 Å, 3 Li at 1.99–2.19 Å
O ×1; neighbours 4 Mn at 1.94–2.24 Å, 2 Li at 2.22–2.24 Å
O ×1; neighbours 4 Mn at 1.93–2.22 Å, 2 Li at 2.25–2.27 Å
O ×1; neighbours 3 Mn at 1.89–2.25 Å, 3 Li at 2.01–2.13 Å
O ×1; neighbours 3 Mn at 1.94–2.14 Å, 3 Li at 2.11–2.29 Å
O ×1; neighbours 4 Mn at 1.94–2.24 Å, 2 Li at 2.02–2.21 Å
O ×1; neighbours 4 Mn at 1.95–2.24 Å, 2 Li at 2.00–2.20 Å
Volume 222.9 Å³ per formula unit, formation energy −51.28 eV per formula unit

---

Li2VF6
Space group P2_1 (No. 4), 18 atoms in the conventional cell
Cell: a = 5.209 Å, b = 8.253 Å, c = 5.425 Å, β = 118.47 °
Li ×2; neighbours 6 F at 1.95–2.09 Å
Li ×2; neighbours 6 F at 1.85–2.32 Å
V ×2; neighbours 6 F at 1.77–1.90 Å
F ×2; neighbours 1 V at 1.86 Å, 2 Li at 1.94–2.04 Å
F ×2; neighbours 2 Li at 1.85–1.95 Å, 1 V at 1.90 Å
F ×2; neighbours 1 V at 1.77 Å, 2 Li at 2.09–2.32 Å
F ×2; neighbours 1 V at 1.86 Å, 2 Li at 1.96–2.01 Å
F ×2; neighbours 1 V at 1.84 Å, 2 Li at 1.95–2.03 Å
F ×2; neighbours 1 V at 1.82 Å, 2 Li at 2.06 Å
Volume 102.5 Å³ per formula unit, formation energy −27.40 eV per formula unit


TmAlGa polymorphs (±0.5 kcal/mol)

A) P-6m2, 57.9 Å³ per formula unit, energy above the lowest 0.0 kcal/mol
   Tm: 6 Ga at 3.07 Å, 6 Al at 3.07 Å, 8 Tm at 3.44–4.41 Å
   Al: 3 Ga at 2.55 Å, 6 Tm at 3.07 Å
   Ga: 3 Al at 2.55 Å, 6 Tm at 3.07 Å
B) C2/m, 58.8 Å³ per formula unit, energy above the lowest 0.2 kcal/mol
   Tm: 6 Ga at 3.00–3.51 Å, 6 Al at 3.08–3.36 Å, 6 Tm at 3.48–4.26 Å
   Al: 3 Ga at 2.56–2.77 Å, 1 Al at 2.72 Å, 6 Tm at 3.08–3.36 Å
   Ga: 3 Al at 2.56–2.77 Å, 1 Ga at 2.66 Å, 6 Tm at 3.00–3.51 Å


Relaxed crystal structures (±5 kJ/mol per atom)

Ba6Tm2Ga4O15
Space group P2/c (No. 13), 54 atoms in the conventional cell
Cell: a = 7.897 Å, b = 5.927 Å, c = 18.333 Å, β = 91.37 °
Ba ×4 at 0.0006 0.7543 0.5784; neighbours 10 O at 2.51–3.14 Å
Ba ×4 at 0.5256 0.7500 0.5899; neighbours 10 O at 2.72–3.51 Å
Ba ×2 at 0.5000 0.7212 0.2500; neighbours 10 O at 2.63–3.60 Å
Ba ×2 at 0.0000 0.6740 0.2500; neighbours 8 O at 2.69–2.97 Å
Tm ×4 at 0.7466 0.7485 0.4101; neighbours 6 O at 2.18–2.33 Å
Ga ×4 at 0.7450 0.7456 0.0581; neighbours 4 O at 1.85–1.87 Å
Ga ×4 at 0.7299 0.7723 0.7665; neighbours 4 O at 1.80–1.86 Å
O ×2 at 0.5000 0.1941 0.2500; neighbours 2 Ga at 1.84 Å, 4 Ba at 2.80–3.12 Å
O ×4 at 0.7318 0.5130 0.5015; neighbours 1 Ga at 1.85 Å, 1 Tm at 2.18 Å, 4 Ba at 2.72–3.04 Å
O ×4 at 0.5461 0.7664 0.1089; neighbours 1 Ga at 1.85 Å, 1 Tm at 2.33 Å, 3 Ba at 2.63–3.08 Å
O ×4 at 0.7326 0.0140 0.4920; neighbours 1 Ga at 1.87 Å, 1 Tm at 2.18 Å, 4 Ba at 2.85–3.03 Å
O ×4 at 0.8108 0.3345 0.1822; neighbours 1 Ga at 1.80 Å, 4 Ba at 2.51–3.60 Å
O ×4 at 0.7472 0.4540 0.3366; neighbours 1 Ga at 1.86 Å, 1 Tm at 2.21 Å, 4 Ba at 2.79–2.95 Å
O ×4 at 0.7794 0.9591 0.3109; neighbours 1 Ga at 1.83 Å, 1 Tm at 2.23 Å, 4 Ba at 2.69–3.51 Å
O ×4 at 0.9686 0.7545 0.0902; neighbours 1 Ga at 1.85 Å, 1 Tm at 2.25 Å, 4 Ba at 2.93–3.11 Å
Volume 428.9 Å³ per formula unit, formation energy -7877 kJ/mol

CaCo2Pb2La2Sb2O12
Space group P1 (No. 1), 21 atoms in the conventional cell
Cell: a = 6.134 Å, b = 6.565 Å, c = 8.794 Å, α = 75.83 °, β = 74.87 °, γ = 70.35 °
Ca ×1 at 0.1036 0.1615 0.3639; neighbours 6 O at 2.25–2.61 Å
La ×1 at 0.5422 0.5479 0.7215; neighbours 7 O at 2.42–2.69 Å
La ×1 at 0.9044 0.8700 0.1914; neighbours 6 O at 2.33–2.80 Å, 1 Sb at 3.27 Å
Co ×1 at 0.0678 0.5911 0.5913; neighbours 4 O at 1.93–1.99 Å
Co ×1 at 0.4618 0.9625 0.9639; neighbours 4 O at 1.93–2.05 Å
Sb ×1 at 0.0332 0.4654 0.9978; neighbours 6 O at 1.96–2.09 Å, 1 La at 3.27 Å
Sb ×1 at 0.5563 0.0731 0.5173; neighbours 4 O at 1.95–2.24 Å
Pb ×1 at 0.4676 0.5464 0.2551; neighbours 4 O at 2.24–2.72 Å
Pb ×1 at 0.0379 0.0344 0.7538; neighbours 6 O at 2.28–2.96 Å
O ×1 at 0.2746 0.9002 0.1851; neighbours 1 Co at 2.01 Å, 1 Pb at 2.24 Å, 1 La at 2.33 Å, 1 Ca at 2.40 Å
O ×1 at 0.9031 0.4911 0.8095; neighbours 1 Sb at 1.97 Å, 1 Co at 1.99 Å, 1 La at 2.42 Å, 1 Pb at 2.96 Å
O ×1 at 0.4894 0.9271 0.7394; neighbours 1 Sb at 1.96 Å, 1 Co at 2.00 Å, 1 La at 2.44 Å, 1 Pb at 2.59 Å
O ×1 at 0.1266 0.4791 0.2012; neighbours 1 Sb at 2.05 Å, 1 Ca at 2.25 Å, 1 Pb at 2.46 Å, 1 La at 2.46 Å
O ×1 at 0.7412 0.2413 0.5538; neighbours 1 Sb at 1.95 Å, 1 Ca at 2.39 Å, 1 La at 2.57 Å, 1 Pb at 2.66 Å
O ×1 at 0.3468 0.2780 0.9126; neighbours 1 Co at 1.93 Å, 1 Sb at 1.97 Å, 1 La at 2.51 Å
O ×1 at 0.2284 0.8141 0.5668; neighbours 1 Co at 1.97 Å, 1 Pb at 2.28 Å, 1 Ca at 2.55 Å, 1 La at 2.56 Å
O ×1 at 0.7223 0.7124 0.0583; neighbours 1 Co at 2.05 Å, 1 Sb at 2.09 Å, 1 Pb at 2.33 Å, 1 La at 2.40 Å
O ×1 at 0.8125 0.7449 0.4778; neighbours 1 Co at 1.93 Å, 1 Sb at 2.24 Å, 2 La at 2.43–2.69 Å
O ×1 at 0.1834 0.7037 0.9166; neighbours 1 Sb at 1.97 Å, 1 Pb at 2.32 Å, 2 La at 2.49–2.80 Å
O ×1 at 0.2204 0.2861 0.5563; neighbours 1 Co at 1.97 Å, 1 Sb at 2.06 Å, 1 Ca at 2.40 Å, 1 Pb at 2.41 Å
O ×1 at 0.8719 0.2532 0.1330; neighbours 1 Sb at 1.96 Å, 1 La at 2.39 Å, 1 Ca at 2.61 Å, 1 Pb at 2.72 Å
Volume 317.1 Å³ per formula unit, formation energy -4045 kJ/mol

Rh5Si3
Space group Pbam (No. 55), 16 atoms in the conventional cell
Cell: a = 5.293 Å, b = 10.113 Å, c = 3.880 Å
Si ×4 at 0.1036 0.1521 0.0000; neighbours 10 Rh at 2.35–3.03 Å
Si ×2 at 0.5000 0.0000 0.5000; neighbours 8 Rh at 2.32–2.65 Å
Rh ×4 at 0.3311 0.8932 0.0000; neighbours 6 Si at 2.35–3.03 Å, 7 Rh at 2.80–2.83 Å
Rh ×4 at 0.3426 0.2143 0.5000; neighbours 5 Si at 2.32–2.74 Å, 8 Rh at 2.74–3.01 Å
Rh ×2 at 0.5000 0.5000 0.5000; neighbours 6 Si at 2.54–2.65 Å, 8 Rh at 2.83–3.01 Å
Volume 103.9 Å³ per formula unit, formation energy -572 kJ/mol

BaLaI4
Space group C2/c (No. 15), 24 atoms in the conventional cell
Cell: a = 10.289 Å, b = 14.931 Å, c = 7.423 Å, β = 122.87 °
Ba ×4 at 0.5000 0.8651 0.7500; neighbours 8 I at 3.46–3.57 Å
La ×4 at 0.0000 0.9988 0.2500; neighbours 8 I at 3.31–3.37 Å
I ×8 at 0.2021 0.5640 0.7786; neighbours 2 La at 3.31 Å, 2 Ba at 3.46–3.57 Å
I ×8 at 0.3838 0.6752 0.4114; neighbours 2 La at 3.35–3.37 Å, 2 Ba at 3.50–3.54 Å
Volume 239.5 Å³ per formula unit, formation energy -1076 kJ/mol

SnPbTe2
Space group P4/mmm (No. 123), 4 atoms in the conventional cell
Cell: a = 4.497 Å, c = 6.359 Å
Sn ×1 at 0.5000 0.5000 0.5000; neighbours 6 Te at 3.18 Å
Te ×1 at 0.0000 0.0000 0.5000; neighbours 2 Pb at 3.18 Å, 4 Sn at 3.18 Å
Te ×1 at 0.5000 0.5000 0.0000; neighbours 2 Sn at 3.18 Å, 4 Pb at 3.18 Å
Pb ×1 at 0.0000 0.0000 0.0000; neighbours 6 Te at 3.18 Å
Volume 128.6 Å³ per formula unit, formation energy -122 kJ/mol
Same arrangement of atoms: Ce2SeS, ThUN2, LiPrS2, TlBiTe2

C12H37B2N5Si2
Space group P2_1/c (No. 14), 232 atoms in the conventional cell
Cell: a = 15.364 Å, b = 11.634 Å, c = 11.357 Å, β = 100.65 °
Si ×4 at 0.8935 0.4794 0.7068; neighbours 1 N at 1.75 Å, 3 C at 1.87–1.89 Å
Si ×4 at 0.6884 0.2007 0.6427; neighbours 1 N at 1.73 Å, 3 C at 1.87 Å
B ×4 at 0.7114 0.4474 0.6903; neighbours 3 N at 1.43–1.46 Å
B ×4 at 0.7684 0.6514 0.7154; neighbours 3 N at 1.43–1.47 Å
H ×4 at 0.7561 0.3498 0.5622; neighbours 1 N at 1.01 Å
H ×4 at 0.5997 0.6147 0.5129; neighbours 1 C at 1.10 Å
H ×4 at 0.6629 0.7077 0.4381; neighbours 1 C at 1.10 Å
H ×4 at 0.7081 0.5751 0.4971; neighbours 1 C at 1.09 Å
H ×4 at 0.6586 0.8731 0.5821; neighbours 1 C at 1.10 Å
H ×4 at 0.5812 0.7810 0.6302; neighbours 1 C at 1.10 Å
H ×4 at 0.6710 0.8349 0.7356; neighbours 1 C at 1.09 Å
H ×4 at 0.5953 0.6342 0.7923; neighbours 1 C at 1.10 Å
H ×4 at 0.5908 0.5213 0.8949; neighbours 1 C at 1.09 Å
H ×4 at 0.6943 0.5781 0.8783; neighbours 1 C at 1.09 Å
H ×4 at 0.7580 0.0207 0.5904; neighbours 1 C at 1.09 Å
H ×4 at 0.7694 0.1298 0.4871; neighbours 1 C at 1.09 Å
H ×4 at 0.8390 0.1284 0.6299; neighbours 1 C at 1.09 Å
H ×4 at 0.8017 0.8968 0.8531; neighbours 1 C at 1.10 Å
H ×4 at 0.9066 0.8559 0.8247; neighbours 1 C at 1.10 Å
H ×4 at 0.8162 0.8681 0.7045; neighbours 1 C at 1.09 Å
H ×4 at 0.5687 0.0623 0.5733; neighbours 1 C at 1.09 Å
H ×4 at 0.5222 0.1971 0.5949; neighbours 1 C at 1.09 Å
H ×4 at 0.5684 0.1718 0.4658; neighbours 1 C at 1.09 Å
H ×4 at 0.9714 0.4109 0.5484; neighbours 1 C at 1.09 Å
H ×4 at 0.8874 0.3122 0.5622; neighbours 1 C at 1.09 Å
H ×4 at 0.8613 0.4440 0.4857; neighbours 1 C at 1.09 Å
H ×4 at 0.5213 0.3671 0.7466; neighbours 1 C at 1.10 Å
H ×4 at 0.5000 0.4973 0.6665; neighbours 1 C at 1.10 Å
H ×4 at 0.5505 0.3821 0.6032; neighbours 1 C at 1.09 Å
H ×4 at 0.9807 0.6525 0.7950; neighbours 1 C at 1.09 Å
H ×4 at 0.0361 0.5703 0.7007; neighbours 1 C at 1.09 Å
H ×4 at 0.9492 0.6626 0.6379; neighbours 1 C at 1.09 Å
H ×4 at 0.0008 0.3530 0.8350; neighbours 1 C at 1.09 Å
H ×4 at 0.9319 0.4229 0.9210; neighbours 1 C at 1.09 Å
H ×4 at 0.8920 0.3035 0.8308; neighbours 1 C at 1.09 Å
H ×4 at 0.9262 0.6910 0.9480; neighbours 1 C at 1.10 Å
H ×4 at 0.8256 0.7187 0.9972; neighbours 1 C at 1.10 Å
H ×4 at 0.8426 0.5845 0.9312; neighbours 1 C at 1.09 Å
H ×4 at 0.6496 0.2281 0.8435; neighbours 1 C at 1.09 Å
H ×4 at 0.6763 0.0831 0.8212; neighbours 1 C at 1.09 Å
H ×4 at 0.7614 0.1869 0.8551; neighbours 1 C at 1.09 Å
C ×4 at 0.6667 0.6472 0.5129; neighbours 3 H at 1.09 Å, 1 N at 1.45 Å
C ×4 at 0.6517 0.8033 0.6444; neighbours 3 H at 1.09 Å, 1 N at 1.45 Å
C ×4 at 0.6286 0.5555 0.8302; neighbours 3 H at 1.09 Å, 1 N at 1.45 Å
C ×4 at 0.7717 0.1121 0.5822; neighbours 3 H at 1.09 Å, 1 Si at 1.87 Å
C ×4 at 0.8353 0.8412 0.7974; neighbours 3 H at 1.09 Å, 1 N at 1.44 Å
C ×4 at 0.5763 0.1549 0.5618; neighbours 3 H at 1.09 Å, 1 Si at 1.87 Å
C ×4 at 0.9033 0.4037 0.5630; neighbours 3 H at 1.09 Å, 1 Si at 1.89 Å
C ×4 at 0.5475 0.4264 0.6865; neighbours 3 H at 1.09 Å, 1 N at 1.45 Å
C ×4 at 0.9715 0.6033 0.7120; neighbours 3 H at 1.09 Å, 1 Si at 1.87 Å
C ×4 at 0.9330 0.3807 0.8354; neighbours 3 H at 1.09 Å, 1 Si at 1.87 Å
C ×4 at 0.8545 0.6765 0.9270; neighbours 3 H at 1.09 Å, 1 N at 1.45 Å
C ×4 at 0.6944 0.1720 0.8056; neighbours 3 H at 1.09 Å, 1 Si at 1.87 Å
N ×4 at 0.7860 0.5275 0.7088; neighbours 2 B at 1.46 Å, 1 Si at 1.75 Å
N ×4 at 0.7031 0.7032 0.6248; neighbours 1 B at 1.43 Å, 2 C at 1.45 Å
N ×4 at 0.6339 0.4708 0.7388; neighbours 1 B at 1.43 Å, 2 C at 1.45 Å
N ×4 at 0.7150 0.3430 0.6217; neighbours 1 H at 1.01 Å, 1 B at 1.45 Å, 1 Si at 1.73 Å
N ×4 at 0.8160 0.7208 0.8100; neighbours 1 B at 1.43 Å, 2 C at 1.44 Å
Volume 498.8 Å³ per formula unit, formation energy -1476 kJ/mol